Crystal structures (calculated, machine-learned potential, ±5 kJ/mol per atom)

Lu2IrPd
Space group Fm-3m (No. 225), 16 atoms in the conventional cell
Cell: a = 6.711 Å
Lu ×8 at 0.2500 0.2500 0.2500; neighbours 4 Pd at 2.91 Å, 4 Ir at 2.91 Å, 6 Lu at 3.36 Å
Ir ×4 at 0.5000 0.5000 0.5000; neighbours 8 Lu at 2.91 Å, 6 Pd at 3.36 Å
Pd ×4 at 0.5000 0.5000 0.0000; neighbours 8 Lu at 2.91 Å, 6 Ir at 3.36 Å
Volume 75.6 Å³ per formula unit, formation energy -380 kJ/mol

Lu2RuIr
Space group Fm-3m (No. 225), 16 atoms in the conventional cell
Cell: a = 6.615 Å
Lu ×8 at 0.7500 0.2500 0.7500; neighbours 4 Ir at 2.86 Å, 4 Ru at 2.86 Å, 6 Lu at 3.31 Å
Ir ×4 at 0.0000 0.5000 0.0000; neighbours 8 Lu at 2.86 Å, 6 Ru at 3.31 Å
Ru ×4 at 0.5000 0.5000 0.0000; neighbours 8 Lu at 2.86 Å, 6 Ir at 3.31 Å
Volume 72.4 Å³ per formula unit, formation energy -275 kJ/mol

Lu5Sc5Ir8Si20
Space group Amm2 (No. 38), 76 atoms in the conventional cell
Cell: a = 4.132 Å, b = 17.472 Å, c = 17.465 Å
Lu ×2 at 0.0000 0.5000 0.6732; neighbours 8 Si at 2.80–3.01 Å, 4 Ir at 2.99 Å, 2 Sc at 3.65 Å, 3 Lu at 3.69–4.13 Å
Lu ×2 at 0.0000 0.5000 0.3260; neighbours 8 Si at 2.80–3.01 Å, 4 Ir at 2.99 Å, 3 Sc at 3.65 Å, 2 Lu at 4.13 Å
Lu ×4 at 0.0000 0.3257 0.0004; neighbours 8 Si at 2.80–3.01 Å, 4 Ir at 2.99 Å, 3 Lu at 3.66–4.13 Å, 2 Sc at 3.66 Å
Lu ×2 at 0.0000 0.5000 0.8847; neighbours 10 Si at 3.11–3.25 Å, 4 Ir at 3.17 Å, 5 Lu at 3.66–4.13 Å, 1 Sc at 4.04 Å
Sc ×2 at 0.0000 0.5000 0.1162; neighbours 10 Si at 3.11–3.23 Å, 4 Ir at 3.17 Å, 4 Lu at 3.66–4.04 Å, 2 Sc at 4.13 Å
Sc ×4 at 0.0000 0.1162 0.9998; neighbours 10 Si at 3.11–3.23 Å, 4 Ir at 3.16 Å, 3 Lu at 3.65–3.66 Å, 3 Sc at 4.06–4.13 Å
Sc ×4 at 0.5000 0.2500 0.2498; neighbours 12 Si at 2.78–3.21 Å, 4 Ir at 3.03 Å, 2 Sc at 4.13 Å
Si ×2 at 0.5000 0.5000 0.5653; neighbours 1 Si at 2.29 Å, 2 Ir at 2.41 Å, 2 Lu at 2.80 Å, 4 Sc at 3.11 Å
Si ×2 at 0.5000 0.5000 0.4342; neighbours 1 Si at 2.29 Å, 2 Ir at 2.41 Å, 2 Lu at 2.80 Å, 4 Sc at 3.11 Å
Si ×4 at 0.5000 0.4341 0.0007; neighbours 1 Si at 2.30 Å, 2 Ir at 2.40–2.42 Å, 4 Lu at 2.80–3.11 Å, 2 Sc at 3.11 Å
Si ×4 at 0.5000 0.7686 0.9328; neighbours 2 Ir at 2.33–2.45 Å, 1 Si at 2.35 Å, 2 Lu at 2.89 Å, 3 Sc at 3.11–3.21 Å
Si ×4 at 0.5000 0.2316 0.0674; neighbours 2 Ir at 2.33–2.46 Å, 1 Si at 2.35 Å, 2 Lu at 2.89 Å, 3 Sc at 3.12–3.20 Å
Si ×4 at 0.5000 0.5673 0.2318; neighbours 2 Ir at 2.33–2.45 Å, 1 Si at 2.35 Å, 2 Lu at 2.89 Å, 3 Sc at 3.12–3.21 Å
Si ×4 at 0.5000 0.4325 0.7676; neighbours 2 Ir at 2.34–2.45 Å, 1 Si at 2.36 Å, 4 Lu at 2.89–3.14 Å, 1 Sc at 3.20 Å
Si ×4 at 0.0000 0.6773 0.8280; neighbours 2 Ir at 2.37 Å, 2 Si at 2.63–2.66 Å, 2 Sc at 2.78 Å, 2 Lu at 3.01–3.25 Å
Si ×4 at 0.0000 0.3242 0.1725; neighbours 2 Ir at 2.37 Å, 2 Si at 2.64 Å, 3 Sc at 2.79–3.23 Å, 1 Lu at 3.01 Å
Si ×4 at 0.0000 0.6721 0.3239; neighbours 2 Ir at 2.37 Å, 2 Si at 2.63 Å, 3 Sc at 2.79–3.23 Å, 1 Lu at 3.01 Å
Si ×4 at 0.0000 0.3277 0.6758; neighbours 2 Ir at 2.37 Å, 2 Si at 2.65 Å, 3 Sc at 2.79–3.23 Å, 1 Lu at 3.01 Å
Ir ×4 at 0.5000 0.6376 0.8820; neighbours 5 Si at 2.34–2.45 Å, 4 Lu at 2.99–3.17 Å, 1 Sc at 3.03 Å
Ir ×4 at 0.5000 0.3627 0.1182; neighbours 5 Si at 2.33–2.46 Å, 2 Lu at 2.99 Å, 3 Sc at 3.03–3.17 Å
Ir ×4 at 0.5000 0.6178 0.3629; neighbours 5 Si at 2.33–2.45 Å, 2 Lu at 2.99 Å, 3 Sc at 3.04–3.16 Å
Ir ×4 at 0.5000 0.3821 0.6367; neighbours 5 Si at 2.33–2.45 Å, 2 Lu at 2.99 Å, 3 Sc at 3.04–3.16 Å
Volume 630.4 Å³ per formula unit, formation energy -3083 kJ/mol